## Relaxed crystal structures (calculated, machine-learned potential, ±1.2 kcal/mol per atom)

### FeH18C6As2I3
Space group Pnma (No. 62), 120 atoms in the conventional cell
Cell: a = 10.130 Å, b = 11.104 Å, c = 14.426 Å
Fe ×4 at 0.3069 0.7500 0.5294; neighbours 2 As at 2.40 Å, 3 I at 2.57–2.60 Å
As ×4 at 0.1255 0.7500 0.4215; neighbours 3 C at 1.93 Å, 1 Fe at 2.41 Å
As ×4 at 0.4886 0.7500 0.6363; neighbours 3 C at 1.93 Å, 1 Fe at 2.40 Å
H ×8 at 0.1165 0.5316 0.3819; neighbours 1 C at 1.09 Å
H ×8 at 0.0345 0.6183 0.2949; neighbours 1 C at 1.09 Å
H ×8 at 0.2106 0.6122 0.2978; neighbours 1 C at 1.09 Å
H ×8 at 0.9427 0.6695 0.5200; neighbours 1 C at 1.09 Å
H ×4 at 0.8775 0.7500 0.4231; neighbours 1 C at 1.09 Å
H ×8 at 0.5457 0.5310 0.6284; neighbours 1 C at 1.09 Å
H ×8 at 0.6575 0.6178 0.5610; neighbours 1 C at 1.09 Å
H ×8 at 0.6726 0.6143 0.6851; neighbours 1 C at 1.09 Å
H ×8 at 0.3805 0.6695 0.7793; neighbours 1 C at 1.09 Å
H ×4 at 0.5278 0.7500 0.8075; neighbours 1 C at 1.09 Å
C ×8 at 0.1211 0.6126 0.3395; neighbours 3 H at 1.09 Å, 1 As at 1.93 Å
C ×4 at 0.9522 0.7500 0.4775; neighbours 3 H at 1.09 Å, 1 As at 1.93 Å
C ×8 at 0.6046 0.6130 0.6266; neighbours 3 H at 1.09 Å, 1 As at 1.93 Å
C ×4 at 0.4385 0.7500 0.7654; neighbours 3 H at 1.09 Å, 1 As at 1.93 Å
I ×8 at 0.2219 0.5500 0.6011; neighbours 1 Fe at 2.60 Å
I ×4 at 0.4731 0.7500 0.3945; neighbours 1 Fe at 2.57 Å
Volume 405.7 Å³ per formula unit, formation energy −132 kcal/mol

### Fe5O8F2
Space group P1 (No. 1), 30 atoms in the conventional cell
Cell: a = 4.572 Å, b = 7.371 Å, c = 9.603 Å, α = 69.60 °, β = 86.71 °, γ = 88.09 °
Fe ×1 at 0.4726 0.6950 0.8877; neighbours 5 O at 1.84–1.97 Å, 1 F at 2.26 Å
Fe ×1 at 0.5161 0.9028 0.3059; neighbours 6 O at 1.83–2.14 Å
Fe ×1 at 0.5248 0.1036 0.7134; neighbours 5 O at 1.84–2.00 Å, 1 F at 2.17 Å
Fe ×1 at 0.4884 0.2978 0.0960; neighbours 5 O at 1.93–1.97 Å, 1 F at 2.07 Å
Fe ×1 at 0.4707 0.4921 0.4883; neighbours 5 O at 1.89–1.99 Å, 1 F at 2.12 Å
Fe ×1 at 0.0084 0.3946 0.8069; neighbours 5 O at 1.83–1.95 Å, 1 F at 2.09 Å
Fe ×1 at 0.9912 0.7969 0.5940; neighbours 4 O at 1.88–1.98 Å, 2 F at 1.98–1.99 Å
Fe ×1 at 0.9961 0.1953 0.4020; neighbours 4 O at 1.89–1.94 Å, 2 F at 2.00–2.03 Å
Fe ×1 at 0.0242 0.6123 0.2051; neighbours 4 O at 1.88–1.95 Å, 2 F at 2.05–2.08 Å
Fe ×1 at 0.0168 0.0090 0.0073; neighbours 5 O at 1.77–1.95 Å, 1 F at 1.96 Å
O ×1 at 0.1945 0.2294 0.9859; neighbours 3 Fe at 1.78–1.95 Å
O ×1 at 0.1850 0.4335 0.3757; neighbours 3 Fe at 1.88–1.91 Å
O ×1 at 0.1799 0.6284 0.7708; neighbours 3 Fe at 1.83–1.97 Å
O ×1 at 0.1976 0.8585 0.1662; neighbours 3 Fe at 1.77–2.14 Å
O ×1 at 0.3075 0.9381 0.8779; neighbours 3 Fe at 1.88–1.95 Å
O ×1 at 0.3033 0.3290 0.6865; neighbours 3 Fe at 1.86–1.99 Å
O ×1 at 0.3042 0.5479 0.0684; neighbours 3 Fe at 1.84–1.95 Å
O ×1 at 0.3154 0.1331 0.2840; neighbours 3 Fe at 1.85–1.94 Å
O ×1 at 0.3031 0.7461 0.4709; neighbours 3 Fe at 1.85–1.96 Å
O ×1 at 0.6855 0.8607 0.7244; neighbours 3 Fe at 1.86–1.98 Å
O ×1 at 0.6951 0.2490 0.5326; neighbours 3 Fe at 1.84–1.96 Å
O ×1 at 0.6884 0.6714 0.3139; neighbours 3 Fe at 1.83–1.97 Å
O ×1 at 0.7049 0.0574 0.1269; neighbours 3 Fe at 1.88–1.94 Å
O ×1 at 0.6934 0.4672 0.9139; neighbours 3 Fe at 1.88–1.97 Å
O ×1 at 0.8072 0.9613 0.4242; neighbours 3 Fe at 1.88–1.95 Å
O ×1 at 0.8208 0.1600 0.8372; neighbours 3 Fe at 1.88–2.00 Å
F ×1 at 0.1967 0.0351 0.5858; neighbours 3 Fe at 1.99–2.17 Å
F ×1 at 0.7935 0.5537 0.6143; neighbours 3 Fe at 1.98–2.12 Å
F ×1 at 0.8152 0.7737 0.0171; neighbours 3 Fe at 1.96–2.26 Å
F ×1 at 0.7994 0.3669 0.2169; neighbours 3 Fe at 2.03–2.08 Å
Volume 151.4 Å³ per formula unit, formation energy −542 kcal/mol

---

## Relaxed crystal structure (±0.7 kcal/mol per atom)

### Li7CoMn4O12
Space group P1 (No. 1), 24 atoms in the conventional cell
Cell: a = 2.876 Å, b = 6.343 Å, c = 11.692 Å, α = 103.22 °, β = 92.12 °, γ = 103.03 °
Li ×1 at 0.0068 0.0208 0.2521; neighbours 6 O at 2.04–2.17 Å
Li ×1 at 0.3670 0.6693 0.5813; neighbours 6 O at 2.03–2.18 Å
Li ×1 at 0.6873 0.3316 0.4094; neighbours 6 O at 1.99–2.17 Å
Li ×1 at 0.0126 0.9985 0.7465; neighbours 6 O at 2.04–2.38 Å
Li ×1 at 0.6220 0.3307 0.9264; neighbours 6 O at 1.97–2.26 Å
Li ×1 at 0.2954 0.6499 0.0848; neighbours 6 O at 2.06–2.16 Å
Li ×1 at 0.6539 0.3361 0.1686; neighbours 6 O at 2.03–2.08 Å
Mn ×1 at 0.9681 0.0106 0.0086; neighbours 6 O at 1.77–2.01 Å
Mn ×1 at 0.3389 0.6579 0.3294; neighbours 6 O at 1.78–2.00 Å
Mn ×1 at 0.6912 0.3316 0.6612; neighbours 6 O at 1.88–2.19 Å, 1 Mn at 2.80 Å
Mn ×1 at 0.3095 0.6605 0.8368; neighbours 6 O at 1.89–2.22 Å, 1 Mn at 2.80 Å
Co ×1 at 0.0363 0.0016 0.4955; neighbours 6 O at 1.91–1.96 Å
O ×1 at 0.4770 0.9979 0.1130; neighbours 2 Mn at 1.90 Å, 4 Li at 2.03–2.15 Å
O ×1 at 0.8689 0.6837 0.4467; neighbours 1 Co at 1.91 Å, 2 Mn at 1.96 Å, 3 Li at 2.11–2.18 Å
O ×1 at 0.1854 0.3611 0.2968; neighbours 1 Mn at 1.78 Å, 5 Li at 1.99–2.05 Å
O ×1 at 0.5514 0.0071 0.6089; neighbours 2 Co at 1.94–1.96 Å, 1 Mn at 1.95 Å, 3 Li at 2.03–2.28 Å
O ×1 at 0.1432 0.3382 0.7862; neighbours 3 Mn at 1.91–2.19 Å, 3 Li at 2.04–2.26 Å
O ×1 at 0.7732 0.6756 0.9587; neighbours 3 Mn at 1.89–2.14 Å, 3 Li at 2.06–2.12 Å
O ×1 at 0.5139 0.9900 0.3853; neighbours 2 Co at 1.92 Å, 1 Mn at 2.00 Å, 3 Li at 2.06–2.17 Å
O ×1 at 0.8665 0.6585 0.7100; neighbours 3 Mn at 1.91–2.22 Å, 3 Li at 2.04–2.12 Å
O ×1 at 0.2294 0.3217 0.5409; neighbours 2 Mn at 1.88–2.13 Å, 1 Co at 1.92 Å, 3 Li at 2.06–2.17 Å
O ×1 at 0.4466 0.9852 0.8892; neighbours 3 Mn at 1.95–2.00 Å, 3 Li at 2.07–2.38 Å
O ×1 at 0.1227 0.3061 0.0384; neighbours 1 Mn at 1.77 Å, 5 Li at 1.97–2.08 Å
O ×1 at 0.8326 0.6758 0.2252; neighbours 2 Mn at 1.90 Å, 4 Li at 2.04–2.16 Å
Volume 201.4 Å³ per formula unit, formation energy -1157 kcal/mol